Relaxed crystal structures (computed, machine-learned potential, ±1.2 kcal/mol per atom)

### CrFe3
Space group Fm-3m (No. 225), 16 atoms in the conventional cell
Cell: a = 5.707 Å
Cr ×4 at 0.0000 0.0000 0.0000
Fe ×8 at 0.2500 0.7500 0.2500
Fe ×4 at 0.0000 0.5000 0.0000
Volume 46.5 Å³ per formula unit, formation energy 8 kcal/mol
Same arrangement of atoms: Fe3Si, Sr3La, CsEu3, Ta3Ru

---

### GdCr2Fe10
Space group Immm (No. 71), 26 atoms in the conventional cell
Cell: a = 4.715 Å, b = 8.416 Å, c = 8.466 Å
Gd ×2 at 0.5000 0.5000 0.5000
Cr ×4 at 0.5000 0.5000 0.1312
Fe ×4 at 0.5000 0.2216 0.0000
Fe ×4 at 0.0000 0.5000 0.7303
Fe ×8 at 0.7500 0.7500 0.2500
Fe ×4 at 0.0000 0.6416 0.0000
Volume 168.0 Å³ per formula unit, formation energy 19 kcal/mol

---

### CrFeGe2
Space group P2_1 (No. 4), 8 atoms in the conventional cell
Cell: a = 4.722 Å, b = 4.706 Å, c = 4.729 Å, β = 90.16 °
Cr ×2 at 0.1316 0.6364 0.6087
Fe ×2 at 0.3621 0.3642 0.1163
Ge ×2 at 0.8396 0.3432 0.9107
Ge ×2 at 0.6525 0.6562 0.4030
Volume 52.5 Å³ per formula unit, formation energy -2 kcal/mol

Relaxed crystal structures (±5 kJ/mol per atom)

### KCr2FeHO8
Space group P2_1/m (No. 11), 26 atoms in the conventional cell
Cell: a = 7.531 Å, b = 5.476 Å, c = 9.069 Å, β = 100.20 °
K ×2 at 0.0742 0.7500 0.7185; neighbours 10 O at 2.72–3.30 Å
Cr ×2 at 0.6589 0.7500 0.3657; neighbours 4 O at 1.61–1.68 Å
Cr ×2 at 0.1714 0.7500 0.1399; neighbours 4 O at 1.60–1.71 Å
Fe ×2 at 0.5881 0.7500 0.7301; neighbours 1 H at 1.58 Å, 5 O at 1.90–1.98 Å
H ×2 at 0.6167 0.7500 0.9066; neighbours 1 Fe at 1.58 Å
O ×2 at 0.8736 0.7500 0.4233; neighbours 1 Cr at 1.61 Å, 3 K at 2.83–3.08 Å
O ×4 at 0.6030 0.4967 0.2644; neighbours 1 Cr at 1.68 Å, 1 Fe at 1.98 Å, 1 K at 2.76 Å
O ×2 at 0.9566 0.7500 0.0852; neighbours 1 Cr at 1.61 Å, 2 K at 3.30 Å
O ×2 at 0.5511 0.7500 0.5087; neighbours 1 Cr at 1.65 Å, 1 Fe at 1.98 Å
O ×4 at 0.2306 0.4949 0.2468; neighbours 1 Cr at 1.71 Å, 1 Fe at 1.90 Å, 1 K at 2.72 Å
O ×2 at 0.2728 0.7500 0.9995; neighbours 1 Cr at 1.60 Å, 1 K at 2.72 Å
Volume 184.0 Å³ per formula unit, formation energy −1844 kJ/mol

---

### HoCr2Fe10
Space group Immm (No. 71), 26 atoms in the conventional cell
Cell: a = 4.708 Å, b = 8.370 Å, c = 8.440 Å
Ho ×2 at 0.0000 0.0000 0.5000; neighbours 18 Fe at 2.98–3.20 Å, 2 Cr at 3.11 Å, 2 Ho at 4.71 Å
Cr ×4 at 0.0000 0.0000 0.1318; neighbours 1 Cr at 2.22 Å, 12 Fe at 2.60–2.86 Å, 1 Ho at 3.11 Å
Fe ×4 at 0.0000 0.7187 0.0000; neighbours 8 Fe at 2.43–2.67 Å, 2 Cr at 2.60 Å, 2 Ho at 2.98 Å
Fe ×4 at 0.5000 0.0000 0.7295; neighbours 8 Fe at 2.41–2.67 Å, 2 Cr at 2.63 Å, 2 Ho at 3.05 Å
Fe ×8 at 0.7500 0.7500 0.7500; neighbours 8 Fe at 2.35–2.58 Å, 2 Cr at 2.60 Å, 2 Ho at 3.20 Å
Fe ×4 at 0.5000 0.1425 0.0000; neighbours 9 Fe at 2.39–2.62 Å, 4 Cr at 2.86 Å, 1 Ho at 2.99 Å
Volume 166.3 Å³ per formula unit, formation energy 68 kJ/mol